Crystal structure (calculated, from a machine-learned potential, ±1.2 kcal/mol per atom)

NaMgSb
Space group P4/nmm (No. 129), 6 atoms in the conventional cell, origin choice 2
Cell: a = 4.608 Å, c = 7.594 Å
Na ×2 at 0.2500 0.2500 0.3589; neighbours 5 Sb at 3.15–3.41 Å, 4 Mg at 3.57 Å, 4 Na at 3.90 Å
Mg ×2 at 0.2500 0.7500 0.0000; neighbours 4 Sb at 2.87 Å, 4 Mg at 3.26 Å, 4 Na at 3.57 Å
Sb ×2 at 0.2500 0.2500 0.7736; neighbours 4 Mg at 2.87 Å, 5 Na at 3.15–3.41 Å
Volume 80.6 Å³ per formula unit, formation energy -44 kcal/mol
Same arrangement of atoms: NaMnBi